Crystal structure (calculated, ±0.03 eV/atom)

TlMnO3
Space group P2_1/c (No. 14), 20 atoms in the conventional cell
Cell: a = 7.367 Å, b = 5.670 Å, c = 5.482 Å, β = 91.64 °
Mn ×2 at 0.0000 0.5000 0.5000; neighbours 6 O at 1.92–2.23 Å
Mn ×2 at 0.5000 0.0000 0.0000; neighbours 6 O at 1.91–2.21 Å
Tl ×4 at 0.7503 0.9823 0.4867; neighbours 9 O at 2.11–3.10 Å
O ×4 at 0.2481 0.3999 0.4815; neighbours 2 Mn at 1.92–1.94 Å, 3 Tl at 2.17–2.95 Å
O ×4 at 0.5376 0.1648 0.3016; neighbours 2 Mn at 1.91–2.21 Å, 3 Tl at 2.11–3.10 Å
O ×4 at 0.0488 0.8373 0.3029; neighbours 2 Mn at 1.92–2.23 Å, 3 Tl at 2.11–2.98 Å
Volume 57.2 Å³ per formula unit, formation energy −1.424 eV/atom

* * *

Crystal structures (±5 kJ/mol per atom)

CaCO3
Space group P321 (No. 150), 15 atoms in the conventional cell
Cell: a = 4.965 Å, c = 8.585 Å
Ca ×2 at 0.6667 0.3333 0.8347
Ca ×1 at 0.0000 0.0000 0.5000
C ×2 at 0.3333 0.6667 0.6706
C ×1 at 0.0000 0.0000 0.0000
O ×6 at 0.6719 0.0768 0.3299
O ×3 at 0.7430 0.7430 0.0000
Volume 61.1 Å³ per formula unit, formation energy −1216 kJ/mol

NaTa7O19
Space group P2/m (No. 10), 108 atoms in the conventional cell
Cell: a = 15.415 Å, b = 3.798 Å, c = 23.812 Å, β = 90.17 °
Na ×2 at 0.2991 0.5000 0.1366
Na ×2 at 0.7670 0.5000 0.3492
Ta ×2 at 0.4868 0.0000 0.1276
Ta ×2 at 0.9876 0.0000 0.3812
Ta ×2 at 0.1022 0.0000 0.2345
Ta ×2 at 0.6078 0.0000 0.2722
Ta ×2 at 0.3617 0.0000 0.2591
Ta ×2 at 0.8564 0.0000 0.2379
Ta ×2 at 0.3839 0.0000 0.4215
Ta ×2 at 0.8939 0.0000 0.0805
Ta ×2 at 0.1607 0.0000 0.4954
Ta ×2 at 0.6658 0.0000 0.0083
Ta ×2 at 0.1993 0.0000 0.3545
Ta ×2 at 0.6969 0.0000 0.1439
Ta ×2 at 0.1296 0.0000 0.0745
Ta ×2 at 0.6345 0.0000 0.4235
O ×2 at 0.4707 0.5000 0.1149
O ×2 at 0.9668 0.5000 0.3686
O ×2 at 0.1049 0.5000 0.2183
O ×2 at 0.5989 0.5000 0.2749
O ×2 at 0.3407 0.5000 0.2486
O ×2 at 0.8442 0.5000 0.2577
O ×2 at 0.4040 0.5000 0.4133
O ×2 at 0.8841 0.5000 0.0857
O ×2 at 0.1560 0.5000 0.4899
O ×2 at 0.6414 0.5000 0.0033
O ×2 at 0.1918 0.5000 0.3589
O ×2 at 0.7008 0.5000 0.1476
O ×2 at 0.1468 0.5000 0.0897
O ×2 at 0.6198 0.5000 0.4152
O ×2 at 0.3860 0.0000 0.1748
O ×2 at 0.8781 0.0000 0.3266
O ×2 at 0.0762 0.0000 0.3154
O ×2 at 0.5763 0.0000 0.1853
O ×2 at 0.0991 0.0000 0.4175
O ×2 at 0.6022 0.0000 0.0849
O ×2 at 0.2182 0.0000 0.2702
O ×2 at 0.7202 0.0000 0.2313
O ×2 at 0.2578 0.0000 0.4346
O ×2 at 0.7572 0.0000 0.0659
O ×2 at 0.3303 0.0000 0.3422
O ×2 at 0.8332 0.0000 0.1586
O ×2 at 0.4771 0.0000 0.2775
O ×2 at 0.9754 0.0000 0.2248
O ×2 at 0.1721 0.0000 0.1604
O ×2 at 0.6716 0.0000 0.3416
O ×2 at 0.2548 0.0000 0.0513
O ×2 at 0.7543 0.0000 0.4449
O ×2 at 0.4374 0.0000 0.0473
O ×2 at 0.9340 0.0000 0.4517
O ×2 at 0.0122 0.0000 0.1016
O ×2 at 0.5079 0.0000 0.3939
O ×2 at 0.4023 0.0000 0.4996
O ×2 at 0.9056 0.0000 0.0006
Volume 348.5 Å³ per formula unit, formation energy −7347 kJ/mol

V2O3F3
Space group P1 (No. 1), 24 atoms in the conventional cell
Cell: a = 5.112 Å, b = 5.177 Å, c = 13.151 Å, α = 91.20 °, β = 90.88 °, γ = 119.47 °
V ×1 at 0.9722 0.9618 0.5117
V ×1 at 0.9998 0.9614 0.0102
V ×1 at 0.6622 0.2924 0.1817
V ×1 at 0.3183 0.6204 0.3429
V ×1 at 0.6299 0.2773 0.6709
V ×1 at 0.2963 0.6493 0.8490
O ×1 at 0.9853 0.4113 0.2453
O ×1 at 0.9143 0.6864 0.0814
O ×1 at 0.2522 0.3532 0.4161
O ×1 at 0.5866 0.0252 0.7490
O ×1 at 0.4305 0.0027 0.2412
O ×1 at 0.7693 0.6832 0.5789
O ×1 at 0.1046 0.3512 0.9105
O ×1 at 0.3476 0.1012 0.5870
O ×1 at 0.2532 0.9037 0.9146
F ×1 at 0.5847 0.5801 0.2484
F ×1 at 0.9256 0.2642 0.5861
F ×1 at 0.6816 0.7574 0.9071
F ×1 at 0.7414 0.1008 0.0718
F ×1 at 0.6671 0.9359 0.4152
F ×1 at 0.0120 0.5910 0.7451
F ×1 at 0.4422 0.4530 0.7447
F ×1 at 0.3420 0.2686 0.0840
F ×1 at 0.0812 0.7686 0.4073
Volume 100.9 Å³ per formula unit, formation energy −2060 kJ/mol

Fe3H14P6N3O24
Space group P1 (No. 1), 50 atoms in the conventional cell
Cell: a = 7.176 Å, b = 8.911 Å, c = 9.199 Å, α = 65.68 °, β = 70.76 °, γ = 67.77 °
Fe ×1 at 0.3055 0.2789 0.5495
Fe ×1 at 0.6994 0.7099 0.4506
Fe ×1 at 0.4954 0.4976 0.0021
P ×1 at 0.0445 0.4482 0.2776
P ×1 at 0.9446 0.5489 0.7256
P ×1 at 0.4066 0.6493 0.2907
P ×1 at 0.5931 0.3431 0.7175
P ×1 at 0.5866 0.1183 0.2605
P ×1 at 0.4251 0.8763 0.7340
H ×1 at 0.1455 0.0188 0.0951
H ×1 at 0.8675 0.9801 0.8872
H ×1 at 0.1726 0.1981 0.0879
H ×1 at 0.8313 0.7904 0.9340
H ×1 at 0.1541 0.1845 0.9176
H ×1 at 0.8451 0.8490 0.0811
H ×1 at 0.9479 0.1991 0.0687
H ×1 at 0.0569 0.7985 0.9414
H ×1 at 0.6049 0.0246 0.7205
H ×1 at 0.3948 0.9763 0.2793
H ×1 at 0.7790 0.4587 0.1993
H ×1 at 0.2122 0.5512 0.7885
H ×1 at 0.0906 0.7524 0.2648
H ×1 at 0.9030 0.2578 0.7531
N ×1 at 0.1056 0.1497 0.0415
N ×1 at 0.9000 0.8540 0.9617
N ×1 at 0.0010 0.0001 0.4937
O ×1 at 0.3300 0.5152 0.4382
O ×1 at 0.6692 0.4770 0.5672
O ×1 at 0.5285 0.1709 0.4100
O ×1 at 0.4886 0.8165 0.5828
O ×1 at 0.0762 0.6275 0.7640
O ×1 at 0.9150 0.3819 0.2235
O ×1 at 0.2283 0.4790 0.1417
O ×1 at 0.7538 0.5387 0.8561
O ×1 at 0.0990 0.3192 0.4356
O ×1 at 0.8923 0.6788 0.5588
O ×1 at 0.6549 0.2588 0.1090
O ×1 at 0.3482 0.7410 0.8836
O ×1 at 0.5543 0.5812 0.1544
O ×1 at 0.4394 0.4206 0.8471
O ×1 at 0.2610 0.0469 0.7033
O ×1 at 0.7500 0.9457 0.2793
O ×1 at 0.0695 0.3706 0.7164
O ×1 at 0.9152 0.6293 0.2920
O ×1 at 0.5001 0.2348 0.6862
O ×1 at 0.5035 0.7541 0.3265
O ×1 at 0.2138 0.7922 0.2218
O ×1 at 0.7877 0.2080 0.7883
O ×1 at 0.3922 0.0976 0.2313
O ×1 at 0.6166 0.9005 0.7597
Volume 485.6 Å³ per formula unit, formation energy −7523 kJ/mol

Sm4Ag5Ga7
Space group Pm (No. 6), 16 atoms in the conventional cell
Cell: a = 6.986 Å, b = 4.364 Å, c = 10.247 Å, β = 90.02 °
Sm ×1 at 0.7859 0.0000 0.8287
Sm ×1 at 0.2780 0.0000 0.6688
Sm ×1 at 0.2145 0.5000 0.1694
Sm ×1 at 0.7211 0.5000 0.3321
Ga ×1 at 0.9199 0.0000 0.1515
Ga ×1 at 0.4225 0.0000 0.3472
Ga ×1 at 0.0810 0.5000 0.8492
Ga ×1 at 0.5763 0.5000 0.6532
Ga ×1 at 0.2073 0.0000 0.9637
Ga ×1 at 0.2967 0.5000 0.4628
Ga ×1 at 0.7921 0.5000 0.0366
Ag ×1 at 0.5407 0.0000 0.0972
Ag ×1 at 0.0453 0.0000 0.3990
Ag ×1 at 0.4586 0.5000 0.9026
Ag ×1 at 0.9595 0.5000 0.5983
Ag ×1 at 0.7005 0.0000 0.5397
Volume 312.4 Å³ per formula unit, formation energy −859 kJ/mol

Mg7Si4
Space group P1 (No. 1), 22 atoms in the conventional cell
Cell: a = 5.214 Å, b = 6.166 Å, c = 13.749 Å, α = 78.09 °, β = 88.23 °, γ = 89.76 °
Mg ×1 at 0.4216 0.9672 0.1419
Mg ×1 at 0.9437 0.6422 0.2266
Mg ×1 at 0.4448 0.4694 0.5318
Mg ×1 at 0.1990 0.2007 0.3390
Mg ×1 at 0.4598 0.4624 0.1350
Mg ×1 at 0.2368 0.6265 0.7169
Mg ×1 at 0.3735 0.1155 0.7263
Mg ×1 at 0.4608 0.9669 0.5197
Mg ×1 at 0.9632 0.4995 0.9950
Mg ×1 at 0.9306 0.9733 0.0221
Mg ×1 at 0.4757 0.2923 0.9200
Mg ×1 at 0.4572 0.7860 0.9306
Mg ×1 at 0.9774 0.7259 0.4610
Mg ×1 at 0.9540 0.1988 0.5679
Si ×1 at 0.9656 0.8745 0.8359
Si ×1 at 0.9424 0.1908 0.1702
Si ×1 at 0.4277 0.6415 0.3147
Si ×1 at 0.7361 0.4367 0.7030
Si ×1 at 0.9861 0.2622 0.8418
Si ×1 at 0.6918 0.9981 0.3183
Si ×1 at 0.7132 0.3424 0.3892
Si ×1 at 0.7388 0.8235 0.6892
Volume 216.2 Å³ per formula unit, formation energy 68 kJ/mol

Li2MnGeO4
Space group Pmn2_1 (No. 31), 16 atoms in the conventional cell
Cell: a = 6.447 Å, b = 5.433 Å, c = 5.025 Å
Li ×4 at 0.7496 0.1689 0.5011
Mn ×2 at 0.0000 0.6764 0.4982
Ge ×2 at 0.0000 0.3216 0.0078
O ×2 at 0.0000 0.6327 0.9081
O ×2 at 0.0000 0.3180 0.3571
O ×4 at 0.7776 0.1719 0.8895
Volume 88.0 Å³ per formula unit, formation energy −1733 kJ/mol

Mg3Si2O9
Space group Cm (No. 8), 28 atoms in the conventional cell
Cell: a = 5.170 Å, b = 9.709 Å, c = 6.686 Å, β = 92.23 °
Mg ×2 at 0.4053 0.5000 0.4723
Mg ×4 at 0.3863 0.8180 0.4639
Si ×4 at 0.0042 0.8372 0.0503
O ×2 at 0.9956 0.0000 0.9764
O ×4 at 0.2521 0.7519 0.9701
O ×4 at 0.0146 0.8354 0.2927
O ×2 at 0.9700 0.5000 0.3614
O ×2 at 0.7974 0.5000 0.5514
O ×4 at 0.7411 0.8372 0.6023
Volume 167.7 Å³ per formula unit, formation energy −3212 kJ/mol